Crystal structures (calculated, ±3 kJ/mol per atom)

### Li6Mn3P8O29
Space group P1 (No. 1), 92 atoms in the conventional cell
Cell: a = 9.498 Å, b = 9.501 Å, c = 13.755 Å, α = 89.73 °, β = 89.48 °, γ = 60.02 °
Li: neighbours 4 to 5 O at 1.80–2.36 Å
Mn: neighbours 6 O at 1.83–1.93 Å
P: neighbours 4 O at 1.46–1.60 Å
O: neighbours 1 to 2 P at 1.46–1.60 Å, 0 to 2 Li at 1.80–2.36 Å, 0 to 1 Mn at 1.83–1.93 Å
Volume 537.6 Å³ per formula unit, formation energy -10619 kJ/mol

### LiMnP4O12
Space group P2_1 (No. 4), 36 atoms in the conventional cell
Cell: a = 6.769 Å, b = 9.579 Å, c = 6.852 Å, β = 94.17 °
Li ×2 at 0.7000 0.7973 0.6785; neighbours 4 O at 1.85–2.23 Å
Mn ×2 at 0.2950 0.0226 0.7721; neighbours 5 O at 1.87–2.04 Å
P ×2 at 0.3636 0.6268 0.4497; neighbours 4 O at 1.46–1.60 Å
P ×2 at 0.0396 0.4471 0.5674; neighbours 4 O at 1.47–1.60 Å
P ×2 at 0.6148 0.2320 0.9355; neighbours 4 O at 1.47–1.59 Å
P ×2 at 0.0086 0.6084 0.9272; neighbours 4 O at 1.46–1.60 Å
O ×2 at 0.8505 0.0864 0.4951; neighbours 2 P at 1.57–1.60 Å
O ×2 at 0.8411 0.4459 0.4538; neighbours 1 P at 1.50 Å, 1 Mn at 1.89 Å
O ×2 at 0.5458 0.0026 0.6521; neighbours 1 P at 1.53 Å, 1 Mn at 1.95 Å, 1 Li at 2.23 Å
O ×2 at 0.1711 0.3261 0.5593; neighbours 1 P at 1.47 Å, 1 Li at 1.92 Å
O ×2 at 0.6876 0.2393 0.7199; neighbours 2 P at 1.59 Å
O ×2 at 0.4787 0.6890 0.6158; neighbours 1 P at 1.46 Å, 1 Li at 1.85 Å
O ×2 at 0.9939 0.4767 0.7874; neighbours 2 P at 1.58 Å
O ×2 at 0.9190 0.7344 0.8397; neighbours 1 P at 1.46 Å, 1 Li at 1.88 Å
O ×2 at 0.4105 0.1700 0.9257; neighbours 1 P at 1.50 Å, 1 Mn at 1.90 Å
O ×2 at 0.7561 0.1206 0.0420; neighbours 2 P at 1.58–1.60 Å
O ×2 at 0.0518 0.0572 0.8775; neighbours 1 P at 1.51 Å, 1 Mn at 1.87 Å
O ×2 at 0.6342 0.3710 0.0253; neighbours 1 P at 1.47 Å, 1 Mn at 2.04 Å
Volume 221.6 Å³ per formula unit, formation energy -4163 kJ/mol

### LiMnPO4
Space group C2/m (No. 12), 28 atoms in the conventional cell
Cell: a = 8.206 Å, b = 5.949 Å, c = 8.743 Å, β = 115.10 °
Li ×4 at 0.2500 0.2500 0.5000; neighbours 4 O at 1.93–2.07 Å
Mn ×4 at 0.6892 0.0000 0.1697; neighbours 5 O at 2.03–2.25 Å
P ×4 at 0.8967 0.5000 0.2639; neighbours 4 O at 1.53–1.55 Å
O ×4 at 0.5994 0.0000 0.3802; neighbours 1 P at 1.54 Å, 2 Li at 1.93 Å, 1 Mn at 2.25 Å
O ×8 at 0.1929 0.7108 0.7070; neighbours 1 P at 1.53 Å, 1 Mn at 2.04 Å, 1 Li at 2.07 Å
O ×4 at 0.8894 0.5000 0.0843; neighbours 1 P at 1.55 Å, 2 Mn at 2.03–2.25 Å
Volume 96.6 Å³ per formula unit, formation energy -1692 kJ/mol

### Li7Mn4P8O28
Space group P2_1 (No. 4), 94 atoms in the conventional cell
Cell: a = 9.741 Å, b = 9.716 Å, c = 11.132 Å, β = 102.84 °
Li ×2 at 0.8627 0.7195 0.9486; neighbours 5 O at 1.90–2.27 Å
Li ×2 at 0.9236 0.4207 0.0463; neighbours 4 O at 1.85–2.23 Å
Li ×2 at 0.8387 0.1096 0.5214; neighbours 4 O at 1.82–1.97 Å
Li ×2 at 0.3598 0.7859 0.9509; neighbours 5 O at 1.94–2.36 Å
Li ×2 at 0.4266 0.0820 0.0511; neighbours 4 O at 1.87–2.08 Å
Li ×2 at 0.3401 0.3939 0.5358; neighbours 4 O at 1.90–1.99 Å
Li ×2 at 0.5986 0.5853 0.4555; neighbours 5 O at 1.91–2.31 Å
Mn ×2 at 0.9608 0.9148 0.1835; neighbours 6 O at 2.04–2.34 Å
Mn ×2 at 0.0115 0.2110 0.3220; neighbours 5 O at 1.87–2.11 Å
Mn ×2 at 0.4586 0.5748 0.1760; neighbours 6 O at 2.10–2.27 Å
Mn ×2 at 0.5181 0.2826 0.3306; neighbours 6 O at 2.09–2.60 Å
P ×2 at 0.7869 0.4476 0.2616; neighbours 4 O at 1.50–1.58 Å
P ×2 at 0.8703 0.7078 0.3960; neighbours 4 O at 1.49–1.62 Å
P ×2 at 0.8055 0.9317 0.7388; neighbours 4 O at 1.49–1.59 Å
P ×2 at 0.8717 0.1463 0.9295; neighbours 4 O at 1.50–1.60 Å
P ×2 at 0.2784 0.0554 0.2632; neighbours 4 O at 1.50–1.58 Å
P ×2 at 0.3635 0.7943 0.3867; neighbours 4 O at 1.47–1.63 Å
P ×2 at 0.3059 0.5707 0.7490; neighbours 4 O at 1.50–1.60 Å
P ×2 at 0.3697 0.3493 0.9290; neighbours 4 O at 1.50–1.60 Å
O ×2 at 0.7770 0.4219 0.1268; neighbours 1 P at 1.50 Å, 2 Li at 1.85–1.94 Å
O ×2 at 0.7768 0.8440 0.0484; neighbours 1 P at 1.50 Å, 1 Li at 1.95 Å, 1 Mn at 2.18 Å
O ×2 at 0.8415 0.0897 0.2281; neighbours 1 P at 1.53 Å, 2 Mn at 2.11–2.18 Å
O ×2 at 0.8773 0.3408 0.3443; neighbours 1 P at 1.53 Å, 1 Mn at 1.87 Å
O ×2 at 0.8648 0.5900 0.2922; neighbours 2 P at 1.58–1.62 Å
O ×2 at 0.9235 0.8309 0.3410; neighbours 1 P at 1.49 Å, 1 Mn at 2.04 Å
O ×2 at 0.9765 0.6512 0.5104; neighbours 1 P at 1.55 Å, 1 Mn at 1.93 Å, 1 Li at 1.95 Å
O ×2 at 0.7723 0.2643 0.5812; neighbours 1 P at 1.47 Å, 1 Li at 1.82 Å
O ×2 at 0.8621 0.0759 0.7976; neighbours 2 P at 1.59 Å
O ×2 at 0.8090 0.9373 0.6058; neighbours 1 P at 1.49 Å, 2 Li at 1.94–1.97 Å
O ×2 at 0.8739 0.5573 0.7147; neighbours 1 P at 1.56 Å, 2 Mn at 1.96–2.23 Å
O ×2 at 0.9349 0.2880 0.9211; neighbours 1 P at 1.52 Å, 2 Li at 1.92–2.27 Å, 1 Mn at 2.11 Å
O ×2 at 0.9156 0.8234 0.8041; neighbours 1 P at 1.56 Å, 1 Mn at 2.03 Å, 2 Li at 2.06–2.23 Å
O ×2 at 0.9774 0.0611 0.0202; neighbours 1 P at 1.52 Å, 2 Li at 1.91–2.16 Å, 1 Mn at 2.34 Å
O ×2 at 0.2799 0.0982 0.1340; neighbours 1 P at 1.50 Å, 2 Li at 1.87–1.90 Å
O ×2 at 0.2755 0.6547 0.0497; neighbours 1 P at 1.50 Å, 1 Li at 1.98 Å, 1 Mn at 2.16 Å
O ×2 at 0.3738 0.1367 0.3638; neighbours 1 P at 1.51 Å, 1 Li at 2.03 Å, 1 Mn at 2.09 Å
O ×2 at 0.3380 0.4069 0.2330; neighbours 1 P at 1.52 Å, 2 Mn at 2.19–2.21 Å
O ×2 at 0.3312 0.9010 0.2714; neighbours 2 P at 1.58–1.63 Å
O ×2 at 0.4370 0.6746 0.3394; neighbours 1 P at 1.52 Å, 1 Li at 2.00 Å, 1 Mn at 2.11 Å
O ×2 at 0.4678 0.8697 0.4911; neighbours 1 P at 1.55 Å, 2 Li at 1.97–2.31 Å, 1 Mn at 2.13 Å
O ×2 at 0.2728 0.2205 0.5776; neighbours 1 P at 1.49 Å, 2 Li at 1.90 Å
O ×2 at 0.3151 0.5723 0.6164; neighbours 1 P at 1.50 Å, 2 Li at 1.93–1.99 Å, 1 Mn at 2.60 Å
O ×2 at 0.3594 0.4213 0.7977; neighbours 2 P at 1.60 Å
O ×2 at 0.3582 0.9580 0.7065; neighbours 1 P at 1.53 Å, 2 Mn at 2.18–2.27 Å, 1 Li at 2.30 Å
O ×2 at 0.4302 0.2075 0.9176; neighbours 1 P at 1.51 Å, 2 Li at 1.93–2.36 Å, 1 Mn at 2.10 Å
O ×2 at 0.4109 0.6744 0.8212; neighbours 1 P at 1.53 Å, 2 Li at 1.96–2.08 Å, 1 Mn at 2.23 Å
O ×2 at 0.4772 0.4339 0.0195; neighbours 1 P at 1.52 Å, 2 Li at 1.97–2.11 Å, 1 Mn at 2.25 Å
Volume 513.6 Å³ per formula unit, formation energy -11577 kJ/mol

### LiMn2P4O14
Space group P1 (No. 1), 21 atoms in the conventional cell
Cell: a = 5.183 Å, b = 6.097 Å, c = 8.420 Å, α = 105.64 °, β = 99.48 °, γ = 104.52 °
Li ×1 at 0.4162 0.5799 0.7708; neighbours 4 O at 1.97–2.12 Å
Mn ×1 at 0.1960 0.7163 0.3045; neighbours 5 O at 1.84–2.00 Å
Mn ×1 at 0.7806 0.2710 0.6778; neighbours 5 O at 1.88–2.06 Å
P ×1 at 0.1357 0.2427 0.3983; neighbours 4 O at 1.50–1.58 Å
P ×1 at 0.2861 0.1517 0.8706; neighbours 4 O at 1.50–1.61 Å
P ×1 at 0.7032 0.8511 0.1279; neighbours 4 O at 1.50–1.60 Å
P ×1 at 0.8616 0.7589 0.5937; neighbours 4 O at 1.50–1.59 Å
O ×1 at 0.2829 0.4471 0.3458; neighbours 1 P at 1.50 Å, 1 Mn at 1.91 Å
O ×1 at 0.3005 0.0726 0.4086; neighbours 1 P at 1.51 Å, 1 Mn at 2.00 Å
O ×1 at 0.5219 0.2807 0.8093; neighbours 1 P at 1.52 Å, 1 Mn at 1.88 Å, 1 Li at 2.12 Å
O ×1 at 0.9143 0.7219 0.1147; neighbours 1 P at 1.50 Å, 1 Mn at 1.99 Å
O ×1 at 0.6125 0.8845 0.9553; neighbours 1 P at 1.54 Å, 1 Li at 1.97 Å
O ×1 at 0.9210 0.6657 0.4241; neighbours 1 P at 1.50 Å, 1 Mn at 1.89 Å
O ×1 at 0.1523 0.8917 0.7268; neighbours 2 P at 1.59–1.61 Å
O ×1 at 0.8440 0.1098 0.2696; neighbours 2 P at 1.58–1.60 Å
O ×1 at 0.0746 0.3396 0.5730; neighbours 1 P at 1.55 Å, 1 Mn at 1.90 Å, 1 Li at 2.11 Å
O ×1 at 0.3704 0.1079 0.0388; neighbours 1 P at 1.53 Å
O ×1 at 0.0796 0.2862 0.8788; neighbours 1 P at 1.50 Å, 1 Mn at 2.06 Å
O ×1 at 0.4612 0.7287 0.1832; neighbours 1 P at 1.50 Å, 1 Mn at 1.84 Å
O ×1 at 0.6926 0.9287 0.5942; neighbours 1 P at 1.51 Å, 1 Mn at 1.92 Å
O ×1 at 0.7152 0.5608 0.6564; neighbours 1 P at 1.53 Å, 1 Mn at 1.93 Å, 1 Li at 1.97 Å
Volume 240.2 Å³ per formula unit, formation energy -4560 kJ/mol

### Li3Mn2P3O12
Space group Cc (No. 9), 80 atoms in the conventional cell
Cell: a = 14.951 Å, b = 8.381 Å, c = 9.353 Å, β = 127.13 °
Li ×4 at 0.6600 0.5840 0.6693; neighbours 4 O at 2.00–2.05 Å
Li ×4 at 0.4778 0.8969 0.7640; neighbours 3 O at 1.86–2.08 Å
Li ×4 at 0.3156 0.3626 0.2020; neighbours 4 O at 1.91–2.10 Å
Mn ×4 at 0.3876 0.7678 0.3136; neighbours 5 O at 1.88–2.06 Å
Mn ×4 at 0.6068 0.2485 0.6554; neighbours 6 O at 1.87–2.20 Å
P ×4 at 0.5114 0.4502 0.2963; neighbours 4 O at 1.51–1.56 Å
P ×4 at 0.8603 0.3949 0.9509; neighbours 4 O at 1.51–1.54 Å
P ×4 at 0.1381 0.6118 0.0061; neighbours 4 O at 1.51–1.55 Å
O ×4 at 0.7320 0.7741 0.6408; neighbours 1 P at 1.53 Å, 1 Mn at 1.90 Å, 1 Li at 2.03 Å
O ×4 at 0.6031 0.6028 0.9937; neighbours 1 P at 1.56 Å, 1 Mn at 1.93 Å, 1 Li at 2.05 Å
O ×4 at 0.5724 0.4626 0.7365; neighbours 1 P at 1.51 Å, 1 Li at 2.03 Å, 1 Mn at 2.13 Å
O ×4 at 0.6651 0.0605 0.5655; neighbours 1 P at 1.51 Å, 1 Li at 1.91 Å, 1 Mn at 2.20 Å
O ×4 at 0.3247 0.9403 0.3619; neighbours 1 P at 1.53 Å, 1 Mn at 1.92 Å, 1 Li at 2.00 Å
O ×4 at 0.5370 0.1742 0.9963; neighbours 1 P at 1.55 Å, 1 Mn at 1.88 Å
O ×4 at 0.6113 0.1153 0.8205; neighbours 1 P at 1.53 Å, 1 Mn at 1.87 Å
O ×4 at 0.7678 0.2752 0.8255; neighbours 1 P at 1.53 Å, 1 Mn at 1.94 Å, 1 Li at 2.04 Å
O ×4 at 0.9621 0.3341 0.9635; neighbours 1 P at 1.54 Å, 1 Mn at 1.92 Å, 1 Li at 2.08 Å
O ×4 at 0.3857 0.9116 0.1330; neighbours 1 P at 1.51 Å, 1 Li at 1.98 Å, 1 Mn at 2.06 Å
O ×4 at 0.4248 0.5583 0.2927; neighbours 1 P at 1.56 Å, 1 Mn at 1.89 Å, 1 Li at 2.10 Å
O ×4 at 0.4411 0.6892 0.6768; neighbours 1 P at 1.52 Å, 2 Li at 1.86–2.07 Å
Volume 233.6 Å³ per formula unit, formation energy -4745 kJ/mol